## Crystal structures (computed, from a machine-learned potential, ±0.05 eV per atom)

### KNaPtH6C4N4O3
Space group Cc (No. 9), 80 atoms in the conventional cell
Cell: a = 12.841 Å, b = 13.643 Å, c = 6.295 Å, β = 114.28 °
K ×4 at 0.2314 0.7438 0.5162; neighbours 2 O at 2.76–2.84 Å, 4 N at 2.81–2.91 Å
Na ×4 at 0.9586 0.4067 0.9803; neighbours 4 O at 2.36–2.90 Å, 2 N at 2.41–2.50 Å
H ×4 at 0.9574 0.6077 0.0259; neighbours 1 O at 0.97 Å
H ×4 at 0.0804 0.5729 0.1847; neighbours 1 O at 0.97 Å
H ×4 at 0.1837 0.5955 0.8716; neighbours 1 O at 0.96 Å
H ×4 at 0.1205 0.6904 0.8778; neighbours 1 O at 0.97 Å
H ×4 at 0.8738 0.2790 0.1937; neighbours 1 O at 0.97 Å
H ×4 at 0.7889 0.3640 0.1462; neighbours 1 O at 0.97 Å
Pt ×4 at 0.9992 0.9968 0.5111; neighbours 4 C at 1.98 Å, 2 Pt at 3.15 Å
C ×4 at 0.9518 0.8570 0.4716; neighbours 1 N at 1.17 Å, 1 Pt at 1.99 Å
C ×4 at 0.3373 0.5400 0.3656; neighbours 1 N at 1.17 Å, 1 Pt at 1.99 Å
C ×4 at 0.0495 0.1356 0.5418; neighbours 1 N at 1.17 Å, 1 Pt at 1.98 Å
C ×4 at 0.6612 0.4540 0.6676; neighbours 1 N at 1.17 Å, 1 Pt at 1.99 Å
N ×4 at 0.9272 0.7742 0.4478; neighbours 1 C at 1.17 Å, 1 Na at 2.50 Å, 1 K at 2.85 Å
N ×4 at 0.2422 0.5654 0.2860; neighbours 1 C at 1.17 Å, 1 K at 2.86 Å
N ×4 at 0.0804 0.2165 0.5535; neighbours 1 C at 1.17 Å, 1 K at 2.81 Å
N ×4 at 0.7556 0.4280 0.7637; neighbours 1 C at 1.17 Å, 1 Na at 2.41 Å, 1 K at 2.91 Å
O ×4 at 0.0004 0.5640 0.1543; neighbours 2 H at 0.97 Å, 2 Na at 2.36 Å
O ×4 at 0.1343 0.6453 0.7719; neighbours 2 H at 0.96 Å, 1 Na at 2.36 Å, 1 K at 2.76 Å
O ×4 at 0.8503 0.3306 0.2702; neighbours 2 H at 0.97 Å, 1 K at 2.84 Å, 1 Na at 2.90 Å
Volume 251.3 Å³ per formula unit, formation energy -12.44 eV per formula unit

### KH2C4N3O4
Space group P2_1/c (No. 14), 56 atoms in the conventional cell
Cell: a = 7.086 Å, b = 15.343 Å, c = 7.314 Å, β = 118.79 °
K ×4 at 0.7094 0.5206 0.9416; neighbours 7 O at 2.64–3.41 Å, 1 N at 2.82 Å
H ×4 at 0.6986 0.8405 0.7744; neighbours 1 O at 0.98 Å
H ×4 at 0.9725 0.0185 0.0096; neighbours 1 H at 0.74 Å
C ×4 at 0.3199 0.6826 0.7924; neighbours 1 O at 1.23 Å, 1 N at 1.35 Å, 1 C at 1.49 Å
C ×4 at 0.8796 0.2253 0.7312; neighbours 1 N at 1.29 Å, 2 C at 1.48 Å
C ×4 at 0.4294 0.8210 0.7731; neighbours 1 O at 1.32 Å, 2 N at 1.33 Å
C ×4 at 0.0940 0.8209 0.7487; neighbours 1 O at 1.24 Å, 1 N at 1.34 Å, 1 C at 1.48 Å
N ×4 at 0.4707 0.7357 0.7899; neighbours 2 C at 1.33–1.35 Å
N ×4 at 0.0364 0.1798 0.7383; neighbours 1 O at 1.21 Å, 1 C at 1.29 Å
N ×4 at 0.2576 0.8662 0.7510; neighbours 2 C at 1.34 Å, 1 K at 2.82 Å
O ×4 at 0.9363 0.8973 0.2728; neighbours 1 N at 1.21 Å, 2 K at 2.76–3.03 Å
O ×4 at 0.3393 0.6030 0.8142; neighbours 1 C at 1.23 Å, 2 K at 2.64–2.74 Å
O ×4 at 0.5796 0.8729 0.7752; neighbours 1 H at 0.98 Å, 1 C at 1.32 Å, 2 K at 2.95–3.41 Å
O ×4 at 0.0720 0.3561 0.7716; neighbours 1 C at 1.24 Å, 1 K at 2.69 Å
Volume 174.2 Å³ per formula unit, formation energy -6.66 eV per formula unit

## Crystal structure

KHCN2O2
Space group I-42d (No. 122), 56 atoms in the conventional cell
Cell: a = 9.056 Å, c = 9.389 Å
K ×8 at 0.7500 0.0737 0.3750; neighbours 6 O at 2.78–2.84 Å
H ×8 at 0.7500 0.5842 0.3750; neighbours 1 C at 1.09 Å
C ×8 at 0.7500 0.4641 0.3750; neighbours 1 H at 1.09 Å, 2 N at 1.34 Å
N ×16 at 0.7949 0.3830 0.4863; neighbours 1 O at 1.27 Å, 1 C at 1.34 Å
O ×16 at 0.8396 0.4565 0.5930; neighbours 1 N at 1.27 Å, 3 K at 2.78–2.84 Å
Volume 96.3 Å³ per formula unit, formation energy -1.91 eV per formula unit